Crystal structures (computed, from a machine-learned potential, ±3 kJ/mol per atom)

### BaCo2LaO5
Space group P4mm (No. 99), 9 atoms in the conventional cell
Cell: a = 3.970 Å, c = 7.595 Å
Ba ×1; neighbours 12 O at 2.81–3.08 Å
La ×1; neighbours 8 O at 2.49–2.53 Å
Co ×1; neighbours 5 O at 1.79–2.04 Å
Co ×1; neighbours 5 O at 1.99 Å
O ×2; neighbours 2 Co at 2.04 Å, 2 La at 2.49 Å, 2 Ba at 3.08 Å
O ×2; neighbours 2 Co at 2.01 Å, 2 La at 2.53 Å, 2 Ba at 2.94 Å
O ×1; neighbours 2 Co at 1.79–1.99 Å, 4 Ba at 2.81 Å
Volume 119.7 Å³ per formula unit, formation energy -2039 kJ/mol
Same arrangement of atoms: BaCo2GdO5

### BaCo5La4O15
Space group C2/c (No. 15), 100 atoms in the conventional cell
Cell: a = 18.015 Å, b = 5.486 Å, c = 13.299 Å, β = 120.50 °
Ba ×4; neighbours 12 O at 2.63–2.88 Å
La ×8; neighbours 12 O at 2.46–3.02 Å
La ×8; neighbours 12 O at 2.42–3.06 Å
Co ×8; neighbours 6 O at 1.89–1.95 Å
Co ×8; neighbours 6 O at 1.87–2.02 Å
Co ×4; neighbours 6 O at 1.89–1.94 Å
O ×8; neighbours 2 Co at 1.90–2.01 Å, 3 La at 2.52–2.90 Å, 1 Ba at 2.70 Å
O ×8; neighbours 2 Co at 1.89–2.01 Å, 3 La at 2.51–2.96 Å, 1 Ba at 2.88 Å
O ×8; neighbours 2 Co at 1.89–2.02 Å, 3 La at 2.54–2.88 Å, 1 Ba at 2.75 Å
O ×8; neighbours 2 Co at 1.89–2.00 Å, 3 La at 2.53–2.95 Å, 1 Ba at 2.86 Å
O ×8; neighbours 2 Co at 1.93–1.95 Å, 4 La at 2.46–2.97 Å
O ×8; neighbours 2 Co at 1.92–1.94 Å, 3 La at 2.42–3.06 Å, 1 Ba at 2.85 Å
O ×8; neighbours 2 Co at 1.90–1.95 Å, 4 La at 2.46–3.02 Å
O ×4; neighbours 2 Co at 1.87 Å, 2 Ba at 2.63–2.85 Å, 2 La at 2.80 Å
Volume 283.1 Å³ per formula unit, formation energy -5823 kJ/mol